# Relaxed crystal structures (computed, ±1.2 kcal/mol per atom)

### MgFeO3
Space group P-1 (No. 2), 10 atoms in the conventional cell
Cell: a = 4.878 Å, b = 4.975 Å, c = 5.300 Å, α = 62.58 °, β = 89.59 °, γ = 63.28 °
Mg ×2 at 0.8536 0.2860 0.5718; neighbours 6 O at 2.01–2.17 Å
Fe ×2 at 0.6498 0.7050 0.9558; neighbours 6 O at 1.78–2.22 Å
O ×2 at 0.2625 0.1924 0.7689; neighbours 2 Fe at 1.86–2.03 Å, 2 Mg at 2.01–2.17 Å
O ×2 at 0.0845 0.1971 0.2512; neighbours 2 Fe at 1.78–2.22 Å, 2 Mg at 2.01–2.14 Å
O ×2 at 0.4558 0.4837 0.2342; neighbours 2 Fe at 1.86–1.93 Å, 2 Mg at 2.04–2.16 Å
Volume 49.3 Å³ per formula unit, formation energy -231 kcal/mol

---

### CaCoO2
Space group P1 (No. 1), 16 atoms in the conventional cell
Cell: a = 3.253 Å, b = 8.396 Å, c = 8.673 Å, α = 61.58 °, β = 79.63 °, γ = 80.65 °
Ca ×1 at 0.3011 0.8255 0.8515; neighbours 6 O at 2.21–2.58 Å
Ca ×1 at 0.9492 0.4050 0.1404; neighbours 6 O at 2.28–2.45 Å
Ca ×1 at 0.1211 0.1017 0.9870; neighbours 5 O at 2.25–2.34 Å
Ca ×1 at 0.8487 0.2908 0.5507; neighbours 5 O at 2.29–2.61 Å
Co ×1 at 0.4957 0.4937 0.7940; neighbours 4 O at 1.98–2.06 Å
Co ×1 at 0.0162 0.7511 0.5578; neighbours 5 O at 1.93–2.18 Å
Co ×1 at 0.5178 0.0529 0.3316; neighbours 5 O at 1.94–2.41 Å
Co ×1 at 0.3656 0.6824 0.2908; neighbours 4 O at 1.96–2.17 Å
O ×1 at 0.4316 0.2747 0.3638; neighbours 1 Co at 1.98 Å, 4 Ca at 2.28–2.44 Å
O ×1 at 0.7247 0.0445 0.8223; neighbours 5 Ca at 2.30–2.37 Å
O ×1 at 0.3067 0.5053 0.5740; neighbours 3 Co at 2.06–2.17 Å, 2 Ca at 2.36–2.61 Å
O ×1 at 0.9119 0.6096 0.8448; neighbours 3 Co at 2.01–2.18 Å, 3 Ca at 2.32–2.47 Å
O ×1 at 0.5341 0.2758 0.0249; neighbours 2 Co at 1.98–2.41 Å, 4 Ca at 2.28–2.45 Å
O ×1 at 0.4622 0.8689 0.5762; neighbours 3 Co at 1.93–1.95 Å, 1 Ca at 2.21 Å
O ×1 at 0.9340 0.6640 0.1698; neighbours 2 Co at 1.96 Å, 2 Ca at 2.30–2.58 Å
O ×1 at 0.1109 0.9286 0.2810; neighbours 4 Co at 2.03–2.14 Å, 1 Ca at 2.25 Å
Volume 51.0 Å³ per formula unit, formation energy -193 kcal/mol

---

### BaSrNdMnO6
Space group P222 (No. 16), 40 atoms in the conventional cell
Cell: a = 8.153 Å, b = 8.159 Å, c = 8.163 Å
Ba ×1 at 0.5000 0.5000 0.0000; neighbours 12 O at 2.89–2.95 Å
Ba ×1 at 0.0000 0.0000 0.5000; neighbours 12 O at 2.87–2.90 Å
Ba ×1 at 0.5000 0.0000 0.0000; neighbours 12 O at 2.79–2.99 Å
Ba ×1 at 0.0000 0.5000 0.0000; neighbours 12 O at 2.78–3.07 Å
Sr ×1 at 0.0000 0.0000 0.0000; neighbours 12 O at 2.72–3.07 Å
Sr ×1 at 0.0000 0.5000 0.5000; neighbours 12 O at 2.71–3.05 Å
Sr ×1 at 0.5000 0.0000 0.5000; neighbours 12 O at 2.72–3.06 Å
Sr ×1 at 0.5000 0.5000 0.5000; neighbours 12 O at 2.70–2.99 Å
Nd ×4 at 0.2499 0.2499 0.7486; neighbours 6 O at 2.17–2.20 Å
Mn ×4 at 0.7499 0.7504 0.2525; neighbours 6 O at 1.90–1.92 Å
O ×4 at 0.2405 0.2585 0.0179; neighbours 1 Mn at 1.92 Å, 1 Nd at 2.20 Å, 3 Ba at 2.78–2.99 Å, 1 Sr at 2.88 Å
O ×4 at 0.2645 0.5170 0.7323; neighbours 1 Mn at 1.91 Å, 1 Nd at 2.19 Å, 2 Sr at 2.70–2.88 Å, 2 Ba at 2.91–3.07 Å
O ×4 at 0.5168 0.2361 0.7534; neighbours 1 Mn at 1.90 Å, 1 Nd at 2.18 Å, 2 Ba at 2.79–2.95 Å, 2 Sr at 2.83–2.99 Å
O ×4 at 0.2638 0.2357 0.4840; neighbours 1 Mn at 1.90 Å, 1 Nd at 2.17 Å, 3 Sr at 2.72–3.05 Å, 1 Ba at 2.89 Å
O ×4 at 0.2328 0.9831 0.7624; neighbours 1 Mn at 1.91 Å, 1 Nd at 2.18 Å, 2 Sr at 2.72–3.06 Å, 2 Ba at 2.87–2.92 Å
O ×4 at 0.9830 0.2667 0.7350; neighbours 1 Mn at 1.91 Å, 1 Nd at 2.18 Å, 2 Sr at 2.71–3.07 Å, 2 Ba at 2.88–2.90 Å
Volume 135.8 Å³ per formula unit, formation energy -645 kcal/mol

---

### Li2CrVS4
Space group C2/m (No. 12), 16 atoms in the conventional cell
Cell: a = 13.406 Å, b = 3.440 Å, c = 5.992 Å, β = 116.45 °
Li ×4 at 0.7497 0.5000 0.2495; neighbours 6 S at 2.55–2.59 Å
V ×2 at 0.5000 0.0000 0.5000; neighbours 6 S at 2.43 Å
Cr ×2 at 0.5000 0.5000 0.0000; neighbours 6 S at 2.41 Å
S ×4 at 0.8849 0.0000 0.5547; neighbours 1 Cr at 2.42 Å, 2 V at 2.43 Å, 3 Li at 2.55–2.58 Å
S ×4 at 0.8858 0.5000 0.0495; neighbours 2 Cr at 2.41 Å, 1 V at 2.44 Å, 3 Li at 2.56–2.59 Å
Volume 123.7 Å³ per formula unit, formation energy -232 kcal/mol

---

### Zn2SnTaO6
Space group P1 (No. 1), 20 atoms in the conventional cell
Cell: a = 5.316 Å, b = 5.553 Å, c = 8.080 Å, α = 98.19 °, β = 90.18 °, γ = 92.07 °
Ta ×1 at 0.9671 0.5093 0.0289; neighbours 6 O at 1.86–2.72 Å
Ta ×1 at 0.9930 0.5097 0.5127; neighbours 6 O at 1.86–2.33 Å
Zn ×1 at 0.0054 0.0100 0.2933; neighbours 5 O at 2.01–2.17 Å
Zn ×1 at 0.4786 0.5103 0.2720; neighbours 5 O at 2.00–2.25 Å
Zn ×1 at 0.4575 0.4268 0.8118; neighbours 4 O at 1.92–2.10 Å
Zn ×1 at 0.0630 0.9474 0.8170; neighbours 4 O at 1.91–2.10 Å
Sn ×1 at 0.5238 0.9837 0.0390; neighbours 6 O at 2.12–2.87 Å
Sn ×1 at 0.4996 0.9990 0.4947; neighbours 6 O at 1.96–2.16 Å
O ×1 at 0.8319 0.1957 0.5170; neighbours 1 Ta at 1.92 Å, 1 Sn at 2.04 Å, 1 Zn at 2.17 Å
O ×1 at 0.2910 0.2704 0.3978; neighbours 2 Zn at 2.02–2.14 Å, 1 Sn at 2.14 Å, 1 Ta at 2.22 Å
O ×1 at 0.2000 0.7579 0.4103; neighbours 1 Ta at 2.00 Å, 1 Sn at 2.09 Å, 2 Zn at 2.10–2.25 Å
O ×1 at 0.6973 0.6734 0.9130; neighbours 1 Zn at 1.93 Å, 1 Ta at 2.02 Å, 1 Sn at 2.12 Å
O ×1 at 0.1442 0.5950 0.7262; neighbours 2 Ta at 1.89–2.72 Å, 2 Zn at 2.05–2.10 Å
O ×1 at 0.7071 0.6921 0.5488; neighbours 1 Ta at 1.86 Å, 1 Sn at 2.16 Å
O ×1 at 0.3076 0.4386 0.0487; neighbours 1 Ta at 1.88 Å, 2 Zn at 2.00–2.07 Å, 1 Sn at 2.80 Å
O ×1 at 0.8706 0.2288 0.8850; neighbours 1 Ta at 1.86 Å, 1 Zn at 1.91 Å, 1 Sn at 2.67 Å
O ×1 at 0.6373 0.8662 0.2661; neighbours 2 Sn at 2.04–2.13 Å, 2 Zn at 2.09–2.13 Å
O ×1 at 0.1034 0.8658 0.0617; neighbours 2 Zn at 2.01–2.10 Å, 1 Ta at 2.06 Å, 1 Sn at 2.32 Å
O ×1 at 0.3681 0.0959 0.7197; neighbours 2 Zn at 1.92–2.01 Å, 2 Sn at 1.96–2.87 Å
O ×1 at 0.8534 0.4242 0.2363; neighbours 2 Ta at 1.90–2.33 Å, 1 Zn at 2.08 Å
Volume 118.0 Å³ per formula unit, formation energy -489 kcal/mol

---

### Na2Cu2H4Si4O13
Space group P-1 (No. 2), 25 atoms in the conventional cell
Cell: a = 5.207 Å, b = 6.380 Å, c = 8.454 Å, α = 100.70 °, β = 94.40 °, γ = 102.59 °
Na ×2 at 0.3580 0.3614 0.2010; neighbours 6 O at 2.32–2.58 Å
Cu ×2 at 0.7938 0.1111 0.0669; neighbours 5 O at 1.92–2.45 Å
Si ×2 at 0.5391 0.1228 0.6884; neighbours 4 O at 1.59–1.64 Å
Si ×2 at 0.1187 0.3399 0.8306; neighbours 4 O at 1.58–1.66 Å
H ×2 at 0.1559 0.2405 0.4925; neighbours 1 O at 0.97 Å
H ×2 at 0.9128 0.2895 0.4087; neighbours 1 O at 0.96 Å
O ×2 at 0.1089 0.1734 0.9543; neighbours 1 Si at 1.62 Å, 2 Cu at 1.96 Å, 1 Na at 2.33 Å
O ×2 at 0.2366 0.5907 0.9108; neighbours 1 Si at 1.58 Å, 1 Cu at 1.92 Å, 1 Na at 2.36 Å
O ×2 at 0.6770 0.7240 0.3024; neighbours 2 Si at 1.64–1.66 Å, 1 Na at 2.49 Å
O ×2 at 0.0774 0.2518 0.3872; neighbours 2 H at 0.96 Å, 1 Na at 2.33 Å
O ×2 at 0.1712 0.7044 0.2770; neighbours 2 Si at 1.63 Å, 1 Na at 2.58 Å
O ×2 at 0.4985 0.0388 0.1890; neighbours 1 Si at 1.59 Å, 2 Cu at 1.94–2.45 Å, 1 Na at 2.32 Å
O ×1 at 0.5000 0.0000 0.5000; neighbours 2 Si at 1.61 Å
Volume 267.3 Å³ per formula unit, formation energy -1268 kcal/mol

---

### Mn3Br
Space group Amm2 (No. 38), 8 atoms in the conventional cell
Cell: a = 3.152 Å, b = 4.479 Å, c = 11.978 Å
Mn ×2 at 0.5000 0.0000 0.2115; neighbours 6 Mn at 2.76–2.81 Å, 1 Br at 3.13 Å
Mn ×2 at 0.0000 0.5000 0.2634; neighbours 6 Mn at 2.74–2.81 Å, 2 Br at 2.74 Å
Mn ×2 at 0.5000 0.5000 0.0765; neighbours 2 Br at 2.70 Å, 4 Mn at 2.74–2.76 Å
Br ×2 at 0.5000 0.5000 0.4504; neighbours 5 Mn at 2.70–3.13 Å
Volume 84.6 Å³ per formula unit, formation energy 18 kcal/mol

---

### Sc2Se3O9
Space group P6_3/m (No. 176), 28 atoms in the conventional cell
Cell: a = 8.061 Å, c = 7.605 Å
Sc ×4 at 0.6667 0.3333 0.5440; neighbours 6 O at 2.02–2.18 Å
Se ×6 at 0.2967 0.0312 0.2500; neighbours 3 O at 1.67–1.71 Å
O ×12 at 0.1694 0.7560 0.9221; neighbours 1 Se at 1.67 Å, 1 Sc at 2.02 Å
O ×6 at 0.5075 0.3812 0.7500; neighbours 1 Se at 1.71 Å, 2 Sc at 2.18 Å
Volume 214.0 Å³ per formula unit, formation energy -663 kcal/mol
Same arrangement of atoms: Ho2Se3O9

# Relaxed crystal structure (±0.03 eV/atom)

P4S3
Space group Pnma (No. 62), 28 atoms in the conventional cell
Cell: a = 10.781 Å, b = 9.663 Å, c = 6.394 Å
P ×8 at 0.9309 0.8662 0.7722
P ×4 at 0.6703 0.2500 0.8204
P ×4 at 0.4182 0.2500 0.1102
S ×8 at 0.3070 0.9163 0.9704
S ×4 at 0.9759 0.2500 0.7039
Volume 166.5 Å³ per formula unit, formation energy −0.155 eV/atom